# Crystal structures (computed, ±5 kJ/mol per atom)

MnCoSb
Space group Fm-3m (No. 225), 96 atoms in the conventional cell
Cell: a = 11.703 Å
Mn ×24; neighbours 4 Co at 2.56 Å, 6 Sb at 2.93 Å
Mn ×4; neighbours 8 Co at 2.47 Å, 6 Sb at 3.03 Å
Mn ×4; neighbours 6 Sb at 2.82 Å
Co ×32; neighbours 4 Mn at 2.47–2.56 Å, 4 Sb at 2.58–2.60 Å, 3 Co at 2.85 Å
Sb ×8; neighbours 4 Co at 2.60 Å, 6 Mn at 2.93 Å
Sb ×24; neighbours 4 Co at 2.58 Å, 6 Mn at 2.82–3.03 Å
Volume 50.1 Å³ per formula unit, formation energy -65 kJ/mol

SnGeSe2
Space group Pmc2_1 (No. 26), 8 atoms in the conventional cell
Cell: a = 3.940 Å, b = 4.475 Å, c = 11.081 Å
Sn ×2; neighbours 6 Se at 2.75–3.31 Å
Ge ×2; neighbours 3 Se at 2.53–2.59 Å
Se ×2; neighbours 1 Ge at 2.53 Å, 4 Sn at 2.75–3.31 Å
Se ×2; neighbours 2 Ge at 2.59 Å, 2 Sn at 2.79–3.31 Å
Volume 97.7 Å³ per formula unit, formation energy -139 kJ/mol